# Relaxed crystal structure (calculated, machine-learned potential, ±3 kJ/mol per atom)

MgCoLaFeO6
Space group Pc (No. 7), 20 atoms in the conventional cell
Cell: a = 5.229 Å, b = 5.360 Å, c = 9.081 Å, β = 124.77 °
La ×2 at 0.7436 0.7236 0.7495; neighbours 12 O at 2.33–3.07 Å
Mg ×2 at 0.2764 0.1928 0.7492; neighbours 6 O at 2.14–2.24 Å
Fe ×2 at 0.9986 0.2522 0.9966; neighbours 6 O at 1.94–2.01 Å
Co ×2 at 0.5007 0.2497 0.5009; neighbours 6 O at 1.86–1.94 Å
O ×2 at 0.8692 0.7356 0.2443; neighbours 1 Co at 1.94 Å, 1 Fe at 1.99 Å, 1 Mg at 2.14 Å, 2 La at 2.56–2.98 Å
O ×2 at 0.2581 0.5507 0.0562; neighbours 1 Co at 1.93 Å, 1 Fe at 1.96 Å, 1 Mg at 2.19 Å, 2 La at 2.57–2.70 Å
O ×2 at 0.6331 0.5424 0.4445; neighbours 1 Co at 1.90 Å, 1 Fe at 2.01 Å, 1 Mg at 2.21 Å, 2 La at 2.58–2.67 Å
O ×2 at 0.1906 0.2087 0.2559; neighbours 1 Co at 1.87 Å, 1 Fe at 1.98 Å, 1 Mg at 2.21 Å, 2 La at 2.33–2.95 Å
O ×2 at 0.7103 0.0134 0.4534; neighbours 1 Co at 1.88 Å, 1 Fe at 1.94 Å, 1 Mg at 2.24 Å, 2 La at 2.41–3.02 Å
O ×2 at 0.3192 0.0056 0.0504; neighbours 1 Co at 1.86 Å, 1 Fe at 1.97 Å, 1 Mg at 2.21 Å, 2 La at 2.39–3.07 Å
Volume 104.5 Å³ per formula unit, formation energy -2153 kJ/mol

---

# Relaxed crystal structures (±0.03 eV per atom)

### CoLa2FeO6
Space group P2_1/c (No. 14), 20 atoms in the conventional cell
Cell: a = 5.471 Å, b = 5.418 Å, c = 9.413 Å, β = 125.37 °
La ×4 at 0.2548 0.9810 0.2507; neighbours 12 O at 2.42–3.09 Å
Fe ×2 at 0.0000 0.0000 0.5000; neighbours 6 O at 1.98 Å
Co ×2 at 0.5000 0.0000 0.0000; neighbours 6 O at 1.91 Å
O ×4 at 0.1919 0.5053 0.2547; neighbours 1 Co at 1.92 Å, 1 Fe at 1.98 Å, 4 La at 2.42–3.06 Å
O ×4 at 0.3094 0.7330 0.0336; neighbours 1 Co at 1.91 Å, 1 Fe at 1.98 Å, 4 La at 2.46–3.09 Å
O ×4 at 0.2676 0.2753 0.5335; neighbours 1 Co at 1.91 Å, 1 Fe at 1.98 Å, 4 La at 2.47–3.07 Å
Volume 113.7 Å³ per formula unit, formation energy -27.15 eV per formula unit

---

### Sr4Co3LaFe2O15
Space group P-1 (No. 2), 25 atoms in the conventional cell
Cell: a = 5.377 Å, b = 6.608 Å, c = 8.548 Å, α = 105.26 °, β = 108.33 °, γ = 90.15 °
Sr ×2 at 0.6996 0.2997 0.9020; neighbours 12 O at 2.68–2.75 Å
Sr ×2 at 0.1011 0.9002 0.7011; neighbours 12 O at 2.68–2.75 Å
La ×1 at 0.5000 0.5000 0.5000; neighbours 12 O at 2.64–2.69 Å
Fe ×2 at 0.2992 0.2014 0.0989; neighbours 6 O at 1.88–1.93 Å
Co ×2 at 0.0992 0.3963 0.6999; neighbours 6 O at 1.85–1.93 Å
Co ×1 at 0.5000 0.0000 0.5000; neighbours 6 O at 1.86–1.96 Å
O ×2 at 0.7037 0.7933 0.3994; neighbours 2 Co at 1.85–1.95 Å, 1 La at 2.67 Å, 3 Sr at 2.70–2.72 Å
O ×2 at 0.8963 0.5945 0.7939; neighbours 1 Co at 1.89 Å, 1 Fe at 1.93 Å, 1 La at 2.65 Å, 3 Sr at 2.70–2.73 Å
O ×1 at 0.5000 0.0000 0.0000; neighbours 2 Fe at 1.91 Å, 4 Sr at 2.68 Å
O ×1 at 0.0000 0.0000 0.0000; neighbours 2 Fe at 1.90 Å, 4 Sr at 2.69 Å
O ×2 at 0.5978 0.4015 0.2048; neighbours 1 Fe at 1.89 Å, 1 Co at 1.92 Å, 1 La at 2.65 Å, 3 Sr at 2.70–2.73 Å
O ×2 at 0.2115 0.7994 0.4034; neighbours 2 Co at 1.86–1.92 Å, 1 La at 2.66 Å, 3 Sr at 2.71–2.75 Å
O ×2 at 0.3965 0.1100 0.2992; neighbours 1 Fe at 1.88 Å, 1 Co at 1.96 Å, 1 La at 2.64 Å, 3 Sr at 2.68–2.75 Å
O ×1 at 0.0000 0.5000 0.5000; neighbours 2 Co at 1.93 Å, 2 La at 2.69 Å, 2 Sr at 2.69 Å
O ×2 at 0.8011 0.7000 0.0970; neighbours 1 Fe at 1.88 Å, 1 Co at 1.92 Å, 4 Sr at 2.68–2.69 Å
Volume 277.0 Å³ per formula unit, formation energy -54.49 eV per formula unit

---

### SrCoLaFeO6
Space group F-43m (No. 216), 40 atoms in the conventional cell
Cell: a = 7.636 Å
Sr ×4 at 0.0000 0.5000 0.0000; neighbours 12 O at 2.70 Å
La ×4 at 0.0000 0.0000 0.0000; neighbours 12 O at 2.70 Å
Fe ×4 at 0.2500 0.2500 0.2500; neighbours 6 O at 1.94 Å
Co ×4 at 0.2500 0.7500 0.2500; neighbours 6 O at 1.88 Å
O ×24 at 0.2500 0.5043 0.2500; neighbours 1 Co at 1.88 Å, 1 Fe at 1.94 Å, 2 La at 2.70 Å, 2 Sr at 2.70 Å
Volume 111.3 Å³ per formula unit, formation energy -24.02 eV per formula unit

---

### Sr3Co4La2FeO15
Space group R3m (No. 160), 75 atoms in the conventional cell
Cell: a = 5.386 Å, c = 32.928 Å
Sr ×3 at 0.3333 0.6667 0.9673; neighbours 12 O at 2.69–2.73 Å
Sr ×3 at 0.0000 0.0000 0.6996; neighbours 12 O at 2.69–2.73 Å
Sr ×3 at 0.6667 0.3333 0.8330; neighbours 12 O at 2.68–2.69 Å
La ×3 at 0.3333 0.6667 0.7671; neighbours 12 O at 2.65–2.69 Å
La ×3 at 0.0000 0.0000 0.8996; neighbours 12 O at 2.65–2.69 Å
Fe ×3 at 0.6667 0.3333 0.9341; neighbours 6 O at 1.91–1.95 Å
Co ×3 at 0.3333 0.6667 0.6670; neighbours 6 O at 1.87–1.89 Å
Co ×3 at 0.6667 0.3333 0.7320; neighbours 6 O at 1.90–1.96 Å
Co ×3 at 0.0000 0.0000 0.7999; neighbours 6 O at 1.87–1.91 Å
Co ×3 at 0.3333 0.6667 0.8664; neighbours 6 O at 1.88–1.90 Å
O ×9 at 0.8383 0.6765 0.9658; neighbours 1 Co at 1.89 Å, 1 Fe at 1.91 Å, 1 La at 2.65 Å, 3 Sr at 2.69–2.73 Å
O ×9 at 0.4978 0.9956 0.8993; neighbours 1 Co at 1.88 Å, 1 Fe at 1.95 Å, 2 Sr at 2.69–2.71 Å, 2 La at 2.69 Å
O ×9 at 0.1665 0.3331 0.8334; neighbours 2 Co at 1.90 Å, 2 La at 2.68 Å, 2 Sr at 2.69 Å
O ×9 at 0.4946 0.9892 0.7009; neighbours 2 Co at 1.87–1.90 Å, 1 La at 2.65 Å, 3 Sr at 2.69–2.73 Å
O ×9 at 0.8358 0.6716 0.7674; neighbours 2 Co at 1.87–1.96 Å, 2 Sr at 2.68–2.71 Å, 2 La at 2.69 Å
Volume 275.7 Å³ per formula unit, formation energy -55.92 eV per formula unit